Crystal structure (computed, ±0.03 eV per atom)

### VPCl9
Space group Cmme (No. 67), 44 atoms in the conventional cell
Cell: a = 11.638 Å, b = 16.188 Å, c = 6.033 Å
V ×4 at 0.0000 0.7500 0.6265; neighbours 5 Cl at 2.17–2.31 Å
P ×4 at 0.2500 0.0000 0.0000; neighbours 4 Cl at 1.94 Å
Cl ×16 at 0.6548 0.9309 0.8129; neighbours 1 P at 1.94 Å
Cl ×8 at 0.1707 0.7500 0.7724; neighbours 1 V at 2.17 Å
Cl ×4 at 0.0000 0.7500 0.2621; neighbours 1 V at 2.20 Å
Cl ×8 at 0.0000 0.3928 0.3673; neighbours 1 V at 2.31 Å
Volume 284.1 Å³ per formula unit, formation energy -11.18 eV per formula unit

---

Crystal structures (±1.2 kcal/mol per atom)

Cs2PrAuCl6
Space group Fm-3m (No. 225), 40 atoms in the conventional cell
Cell: a = 10.796 Å
Cs ×8 at 0.2500 0.2500 0.2500; neighbours 12 Cl at 3.82 Å
Pr ×4 at 0.0000 0.5000 0.0000; neighbours 6 Cl at 2.70 Å
Au ×4 at 0.0000 0.0000 0.0000; neighbours 6 Cl at 2.70 Å
Cl ×24 at 0.2501 0.5000 0.0000; neighbours 1 Au at 2.70 Å, 1 Pr at 2.70 Å, 4 Cs at 3.82 Å
Volume 314.6 Å³ per formula unit, formation energy -455 kcal/mol
Same arrangement of atoms: Ba2YBiO6, Cs2KTlBr6, Sr2PrBiO6, Rb2HgAsI6

---

Ho2Pt9Ge3
Space group C2/c (No. 15), 56 atoms in the conventional cell
Cell: a = 13.289 Å, b = 7.752 Å, c = 9.913 Å, β = 116.89 °
Ho ×8 at 0.1697 0.5862 0.7504; neighbours 11 Pt at 2.91–3.20 Å, 6 Ge at 3.27–3.42 Å, 3 Ho at 4.43–4.51 Å
Ge ×8 at 0.0887 0.7272 0.9969; neighbours 8 Pt at 2.43–2.88 Å, 4 Ho at 3.27–3.38 Å
Ge ×4 at 0.7500 0.7500 0.0000; neighbours 8 Pt at 2.46–2.68 Å, 4 Ho at 3.36–3.42 Å
Pt ×8 at 0.9412 0.4189 0.5793; neighbours 3 Ge at 2.48–2.69 Å, 6 Pt at 2.72–3.02 Å, 3 Ho at 2.92–3.02 Å
Pt ×8 at 0.7238 0.5837 0.4211; neighbours 3 Ge at 2.51–2.68 Å, 6 Pt at 2.70–3.12 Å, 3 Ho at 2.91–2.97 Å
Pt ×4 at 0.0000 0.8680 0.7500; neighbours 2 Ge at 2.44 Å, 8 Pt at 2.70–3.30 Å, 2 Ho at 3.14 Å
Pt ×8 at 0.8950 0.8127 0.2582; neighbours 2 Ge at 2.43–2.46 Å, 8 Pt at 2.72–3.30 Å, 2 Ho at 3.06–3.20 Å
Pt ×8 at 0.6088 0.5894 0.0683; neighbours 3 Ge at 2.58–2.88 Å, 9 Pt at 2.76–3.30 Å, 2 Ho at 2.99 Å
Volume 227.7 Å³ per formula unit, formation energy -258 kcal/mol

---

NdNi4B
Space group P6/mmm (No. 191), 12 atoms in the conventional cell
Cell: a = 5.027 Å, c = 6.964 Å
Nd ×1 at 0.0000 0.0000 0.5000; neighbours 12 Ni at 2.90 Å, 6 B at 2.90 Å, 2 Nd at 3.48 Å
Nd ×1 at 0.0000 0.0000 0.0000; neighbours 18 Ni at 2.90–3.24 Å, 2 Nd at 3.48 Å
Ni ×2 at 0.3333 0.6667 0.0000; neighbours 9 Ni at 2.50–2.90 Å, 3 Nd at 2.90 Å
Ni ×6 at 0.5000 0.0000 0.2929; neighbours 2 B at 2.05 Å, 7 Ni at 2.50–2.88 Å, 4 Nd at 2.90–3.24 Å
B ×2 at 0.6667 0.3333 0.5000; neighbours 6 Ni at 2.05 Å, 3 Nd at 2.90 Å
Volume 76.2 Å³ per formula unit, formation energy -59 kcal/mol
Same arrangement of atoms: LuFe4B, EuNi4B, TmCo4B, SmCo4B

---

LiMg2
Space group Cmcm (No. 63), 12 atoms in the conventional cell
Cell: a = 3.136 Å, b = 16.353 Å, c = 5.079 Å
Li ×4 at 0.5000 0.7214 0.7500; neighbours 6 Mg at 3.07–3.11 Å, 6 Li at 3.13 Å
Mg ×4 at 0.0000 0.8844 0.7500; neighbours 4 Li at 3.07–3.09 Å, 8 Mg at 3.13–3.24 Å
Mg ×4 at 0.0000 0.5575 0.7500; neighbours 2 Li at 3.11 Å, 10 Mg at 3.13–3.24 Å
Volume 65.1 Å³ per formula unit, formation energy -1 kcal/mol